# Crystal structures (computed, ±3 kJ/mol per atom)

CoMn3O8
Space group R-3m (No. 166), 36 atoms in the conventional cell
Cell: a = 5.683 Å, c = 13.244 Å
Mn ×9 at 0.3333 0.1667 0.6667; neighbours 6 O at 1.90 Å
Co ×3 at 0.6667 0.3333 0.3333; neighbours 6 O at 1.88 Å
O ×18 at 0.6643 0.8322 0.5953; neighbours 1 Co at 1.88 Å, 2 Mn at 1.90 Å
O ×6 at 0.0000 0.0000 0.2613; neighbours 3 Mn at 1.90 Å
Volume 123.5 Å³ per formula unit, formation energy -1790 kJ/mol
Same arrangement of atoms: Mn3FeO8, Mn3CrO8, Mn3VO8, NiMn3O8

---

Co2Mn2O5
Space group Cm (No. 8), 18 atoms in the conventional cell
Cell: a = 15.886 Å, b = 3.875 Å, c = 3.088 Å, β = 100.33 °
Mn ×2 at 0.9757 0.0000 0.0352; neighbours 6 O at 1.86–2.53 Å
Mn ×2 at 0.6882 0.5000 0.2461; neighbours 6 O at 1.87–2.61 Å, 1 Co at 2.67 Å
Co ×2 at 0.8585 0.5000 0.4677; neighbours 5 O at 2.03–2.33 Å, 1 Mn at 2.67 Å
Co ×2 at 0.5810 0.0000 0.6312; neighbours 6 O at 1.98–2.26 Å
O ×2 at 0.8980 0.0000 0.5059; neighbours 2 Mn at 1.86–2.07 Å, 2 Co at 2.03 Å
O ×2 at 0.5795 0.5000 0.5027; neighbours 2 Co at 1.98 Å, 4 Mn at 1.99–2.61 Å
O ×2 at 0.7728 0.5000 0.8965; neighbours 2 Mn at 1.87–2.21 Å, 2 Co at 2.03–2.06 Å
O ×2 at 0.9803 0.5000 0.0145; neighbours 2 Mn at 1.94 Å, 3 Co at 2.15–2.33 Å
O ×2 at 0.6662 0.0000 0.2003; neighbours 2 Mn at 1.97 Å, 2 Co at 2.02–2.06 Å
Volume 93.5 Å³ per formula unit, formation energy -1358 kJ/mol

---

CoMnO4
Space group P2/m (No. 10), 6 atoms in the conventional cell
Cell: a = 4.687 Å, b = 2.836 Å, c = 4.881 Å, β = 110.39 °
Mn ×1 at 0.0000 0.5000 0.0000; neighbours 6 O at 1.90 Å
Co ×1 at 0.0000 0.0000 0.5000; neighbours 6 O at 1.87 Å
O ×2 at 0.7840 0.0000 0.7587; neighbours 1 Co at 1.87 Å, 2 Mn at 1.90 Å
O ×2 at 0.7860 0.5000 0.2656; neighbours 2 Co at 1.88 Å, 1 Mn at 1.90 Å
Volume 60.8 Å³ per formula unit, formation energy -766 kJ/mol

---

Co2Mn3O8
Space group Pmn2_1 (No. 31), 26 atoms in the conventional cell
Cell: a = 5.724 Å, b = 4.895 Å, c = 9.282 Å
Mn ×4 at 0.2598 0.1665 0.9994; neighbours 6 O at 1.85–1.98 Å, 1 Mn at 2.75 Å
Mn ×2 at 0.0000 0.6770 0.0016; neighbours 6 O at 1.87–1.93 Å
Co ×2 at 0.5000 0.6754 0.7843; neighbours 6 O at 2.00–2.26 Å
Co ×2 at 0.0000 0.3305 0.6842; neighbours 4 O at 1.92–1.95 Å
O ×4 at 0.7616 0.8437 0.8954; neighbours 2 Mn at 1.86–1.87 Å, 1 Co at 2.00 Å
O ×4 at 0.7209 0.5162 0.6203; neighbours 2 Mn at 1.93 Å, 2 Co at 1.93–2.13 Å
O ×2 at 0.5000 0.3146 0.8921; neighbours 2 Mn at 1.85 Å, 1 Co at 2.03 Å
O ×2 at 0.0000 0.3423 0.8938; neighbours 3 Mn at 1.92–1.98 Å, 1 Co at 1.95 Å
O ×2 at 0.5000 0.9931 0.6077; neighbours 3 Mn at 1.89–1.96 Å, 1 Co at 2.26 Å
O ×2 at 0.0000 0.9605 0.6142; neighbours 2 Mn at 1.85 Å, 1 Co at 1.92 Å
Volume 130.0 Å³ per formula unit, formation energy -2150 kJ/mol

---

Co3Mn5O16
Space group Cm (No. 8), 48 atoms in the conventional cell
Cell: a = 9.664 Å, b = 5.593 Å, c = 8.587 Å, β = 90.69 °
Mn ×2 at 0.6663 0.0000 0.4834; neighbours 6 O at 1.88–1.91 Å
Mn ×2 at 0.8329 0.0000 0.2125; neighbours 6 O at 1.87–1.90 Å
Mn ×2 at 0.3328 0.0000 0.9864; neighbours 6 O at 1.89–1.91 Å
Mn ×4 at 0.4161 0.2489 0.7122; neighbours 6 O at 1.88–1.90 Å, 2 Mn at 2.78–2.81 Å
Co ×4 at 0.5840 0.2493 0.2079; neighbours 6 O at 1.84–1.88 Å
Co ×2 at 0.1666 0.0000 0.7071; neighbours 6 O at 1.84–1.89 Å
O ×4 at 0.5838 0.2512 0.6012; neighbours 1 Co at 1.84 Å, 2 Mn at 1.89–1.91 Å
O ×2 at 0.5201 0.0000 0.3356; neighbours 2 Co at 1.88 Å, 1 Mn at 1.89 Å
O ×2 at 0.6669 0.0000 0.0975; neighbours 2 Co at 1.87 Å, 1 Mn at 1.87 Å
O ×2 at 0.0020 0.0000 0.3204; neighbours 1 Mn at 1.87 Å, 2 Co at 1.88 Å
O ×2 at 0.0009 0.0000 0.8222; neighbours 2 Mn at 1.88 Å, 1 Co at 1.89 Å
O ×4 at 0.7394 0.2226 0.3411; neighbours 1 Co at 1.88 Å, 2 Mn at 1.89 Å
O ×2 at 0.1657 0.0000 0.1039; neighbours 2 Co at 1.84 Å, 1 Mn at 1.91 Å
O ×2 at 0.8334 0.0000 0.5986; neighbours 3 Mn at 1.88 Å
O ×4 at 0.2579 0.2195 0.8401; neighbours 1 Co at 1.89 Å, 2 Mn at 1.89 Å
O ×2 at 0.3341 0.0000 0.5975; neighbours 2 Mn at 1.88 Å, 1 Co at 1.88 Å
O ×4 at 0.4171 0.2494 0.1007; neighbours 1 Co at 1.85 Å, 2 Mn at 1.89 Å
O ×2 at 0.4816 0.0000 0.8444; neighbours 3 Mn at 1.90 Å
Volume 232.1 Å³ per formula unit, formation energy -3381 kJ/mol

---

Co9MnO10
Space group C2/m (No. 12), 40 atoms in the conventional cell
Cell: a = 15.628 Å, b = 3.010 Å, c = 8.515 Å, β = 105.81 °
Mn ×2 at 0.5000 0.5000 0.5000; neighbours 6 O at 2.17 Å
Co ×4 at 0.7988 0.0000 0.3993; neighbours 6 O at 2.10–2.13 Å
Co ×4 at 0.6005 0.0000 0.2983; neighbours 6 O at 2.11–2.15 Å
Co ×4 at 0.7999 0.0000 0.9001; neighbours 6 O at 2.12 Å
Co ×4 at 0.6011 0.0000 0.8025; neighbours 6 O at 2.11–2.14 Å
Co ×2 at 0.0000 0.0000 0.0000; neighbours 6 O at 2.09–2.14 Å
O ×4 at 0.7998 0.0000 0.1494; neighbours 6 Co at 2.12 Å
O ×4 at 0.6007 0.0000 0.0503; neighbours 6 Co at 2.11–2.14 Å
O ×4 at 0.8007 0.0000 0.6509; neighbours 6 Co at 2.11–2.13 Å
O ×4 at 0.6035 0.0000 0.5519; neighbours 4 Co at 2.10–2.15 Å, 2 Mn at 2.17 Å
O ×4 at 0.9998 0.0000 0.2454; neighbours 5 Co at 2.09–2.14 Å, 1 Mn at 2.17 Å
Volume 192.7 Å³ per formula unit, formation energy -2477 kJ/mol

---

Co5Mn3O16
Space group Cm (No. 8), 48 atoms in the conventional cell
Cell: a = 9.645 Å, b = 5.584 Å, c = 8.450 Å, β = 90.50 °
Mn ×2 at 0.1672 0.0000 0.7896; neighbours 6 O at 1.87–1.89 Å
Mn ×4 at 0.5838 0.2487 0.2893; neighbours 6 O at 1.87–1.90 Å, 2 Mn at 2.78–2.81 Å
Co ×4 at 0.4160 0.2487 0.7932; neighbours 6 O at 1.84–1.88 Å
Co ×2 at 0.3341 0.0000 0.5147; neighbours 6 O at 1.86 Å
Co ×2 at 0.8326 0.0000 0.2939; neighbours 6 O at 1.84–1.89 Å
Co ×2 at 0.6675 0.0000 0.0122; neighbours 6 O at 1.86–1.88 Å
O ×4 at 0.4156 0.2482 0.3991; neighbours 2 Co at 1.84–1.87 Å, 1 Mn at 1.88 Å
O ×2 at 0.4782 0.0000 0.6626; neighbours 3 Co at 1.86 Å
O ×2 at 0.3332 0.0000 0.9058; neighbours 2 Co at 1.87 Å, 1 Mn at 1.87 Å
O ×2 at 0.9980 0.0000 0.6787; neighbours 1 Mn at 1.87 Å, 2 Co at 1.88 Å
O ×2 at 0.9989 0.0000 0.1768; neighbours 2 Mn at 1.88 Å, 1 Co at 1.89 Å
O ×4 at 0.2613 0.2200 0.6578; neighbours 2 Co at 1.87 Å, 1 Mn at 1.89 Å
O ×2 at 0.8329 0.0000 0.8970; neighbours 3 Co at 1.84–1.88 Å
O ×2 at 0.1686 0.0000 0.4002; neighbours 1 Co at 1.86 Å, 2 Mn at 1.87 Å
O ×4 at 0.7412 0.2175 0.1585; neighbours 2 Co at 1.87 Å, 1 Mn at 1.89 Å
O ×2 at 0.6655 0.0000 0.4061; neighbours 2 Mn at 1.87 Å, 1 Co at 1.88 Å
O ×4 at 0.5841 0.2465 0.8981; neighbours 2 Co at 1.84–1.86 Å, 1 Mn at 1.87 Å
O ×2 at 0.5197 0.0000 0.1547; neighbours 1 Co at 1.87 Å, 2 Mn at 1.90 Å
Volume 227.6 Å³ per formula unit, formation energy -2878 kJ/mol

---

CoMnO4
Space group Imma (No. 74), 24 atoms in the conventional cell
Cell: a = 5.574 Å, b = 5.681 Å, c = 7.869 Å
Mn ×4 at 0.5000 0.0000 0.0000; neighbours 6 O at 1.90 Å
Co ×4 at 0.2500 0.7500 0.2500; neighbours 6 O at 1.87 Å
O ×8 at 0.0000 0.4695 0.7398; neighbours 2 Co at 1.87 Å, 1 Mn at 1.90 Å
O ×8 at 0.7260 0.7500 0.0126; neighbours 1 Co at 1.87 Å, 2 Mn at 1.90 Å
Volume 62.3 Å³ per formula unit, formation energy -752 kJ/mol